## Mixtures of solids and their lowest-energy products at 0 K (computed, from a machine-learned potential)

3 CdCl2 + 2 La → 3 Cd + 2 LaCl3
Formation energies (eV): CdCl2 -4.09; La 0.00; Cd 0.00; LaCl3 -11.15.
ΔE = 3×(0.00) + 2×(-11.15) − 3×(-4.09) − 2×(0.00) = -10.03 ± 0.2 eV

Sb2Te3 + MoTe2: no products of lower energy found

NaF + Cr: no products of lower energy found

3 SiS2 + 4 Ce → 3 Si + 2 Ce2S3
Formation energies (eV): SiS2 -2.359; Ce 0.000; Si 0.000; Ce2S3 -12.323.
ΔE = 3×(0.000) + 2×(-12.323) − 3×(-2.359) − 4×(0.000) ≈ -17.57 ± 0.4 eV

Nd2O3 + 3 Ca → 2 Nd + 3 CaO
Formation energies (eV): Nd2O3 -18.724; Ca 0.000; Nd 0.000; CaO -6.584.
ΔE = 2×(0.000) + 3×(-6.584) − 1×(-18.724) − 3×(0.000) ≈ -1.03 ± 0.16 eV

CdF2 + CoF2: no products of lower energy found

## Relaxed crystal structures (±0.03 eV per atom)

### CdCl2O4
Space group P2_12_12_1 (No. 19), 56 atoms in the conventional cell
Cell: a = 8.201 Å, b = 11.713 Å, c = 13.601 Å
Cd ×4 at 0.2505 0.0003 0.5352; neighbours 4 Cl at 2.48 Å
Cd ×4 at 0.2497 0.0002 0.7853; neighbours 4 Cl at 2.48 Å
Cl ×4 at 0.1023 0.8863 0.6600; neighbours 2 Cd at 2.48 Å
Cl ×4 at 0.6036 0.3853 0.5899; neighbours 2 Cd at 2.48 Å
Cl ×4 at 0.1026 0.1145 0.9104; neighbours 2 Cd at 2.48 Å
Cl ×4 at 0.6023 0.6142 0.8396; neighbours 2 Cd at 2.48 Å
O ×4 at 0.4169 0.3438 0.3263; neighbours 1 O at 1.21 Å
O ×4 at 0.2016 0.6281 0.7790; neighbours 1 O at 1.21 Å
O ×4 at 0.2983 0.3729 0.7790; neighbours 1 O at 1.21 Å
O ×4 at 0.0835 0.3452 0.0770; neighbours 1 O at 1.21 Å
O ×4 at 0.7037 0.1276 0.4716; neighbours 1 O at 1.21 Å
O ×4 at 0.4155 0.3448 0.8268; neighbours 1 O at 1.21 Å
O ×4 at 0.0856 0.3456 0.5762; neighbours 1 O at 1.21 Å
O ×4 at 0.2020 0.3721 0.0297; neighbours 1 O at 1.21 Å
Volume 163.3 Å³ per formula unit, formation energy -3.83 eV per formula unit

### Cd3Cl2O2
Space group P2_1/c (No. 14), 14 atoms in the conventional cell
Cell: a = 6.367 Å, b = 6.670 Å, c = 6.613 Å, β = 115.80 °
Cd ×4 at 0.0904 0.1246 0.2311; neighbours 3 O at 2.13–2.21 Å, 2 Cl at 2.69–2.93 Å
Cd ×2 at 0.5000 0.5000 0.5000; neighbours 2 O at 2.11 Å, 4 Cl at 2.73–2.83 Å
Cl ×4 at 0.6898 0.3635 0.9324; neighbours 4 Cd at 2.69–2.93 Å
O ×4 at 0.1676 0.3859 0.4365; neighbours 4 Cd at 2.11–2.21 Å
Volume 126.4 Å³ per formula unit, formation energy -9.45 eV per formula unit

### Cd5P3ClO12
Space group P6_3/m (No. 176), 42 atoms in the conventional cell
Cell: a = 9.687 Å, c = 6.439 Å
Cd ×4 at 0.3333 0.6667 0.5046; neighbours 6 O at 2.31–2.35 Å
Cd ×6 at 0.0243 0.2745 0.2500; neighbours 5 O at 2.21–2.44 Å, 1 Cl at 2.55 Å
P ×6 at 0.6217 0.5945 0.7500; neighbours 4 O at 1.53–1.56 Å
Cl ×2 at 0.0000 0.0000 0.7500; neighbours 3 Cd at 2.55 Å
O ×6 at 0.6440 0.1494 0.2500; neighbours 1 P at 1.53 Å, 2 Cd at 2.31 Å
O ×12 at 0.2689 0.3460 0.0589; neighbours 1 P at 1.54 Å, 2 Cd at 2.21–2.44 Å
O ×6 at 0.4087 0.8659 0.2500; neighbours 1 P at 1.56 Å, 3 Cd at 2.26–2.35 Å
Volume 261.7 Å³ per formula unit, formation energy -44.41 eV per formula unit

### CdPb2Cl2O2
Space group C2/m (No. 12), 14 atoms in the conventional cell
Cell: a = 12.328 Å, b = 3.773 Å, c = 7.598 Å, β = 122.83 °
Cd ×2 at 0.5000 0.5000 0.5000; neighbours 2 O at 2.16 Å, 4 Cl at 2.70 Å
Pb ×4 at 0.3149 0.5000 0.7399; neighbours 3 O at 2.28–2.32 Å, 3 Cl at 3.33–3.43 Å
Cl ×4 at 0.5644 0.0000 0.7951; neighbours 2 Cd at 2.70 Å, 3 Pb at 3.33–3.43 Å
O ×4 at 0.8056 0.0000 0.4318; neighbours 1 Cd at 2.16 Å, 3 Pb at 2.28–2.32 Å
Volume 148.5 Å³ per formula unit, formation energy -9.22 eV per formula unit

## Mixtures of solids and their lowest-energy products at 0 K

2 CdCl2 + Th = 2 Cd + ThCl4   -99 ± 3 kcal/mol
Ga2S3 + H2S: no products of lower energy found
NdBr3 + Au: no products of lower energy found
PrCl3 + Al: no products of lower energy found
LaF3 + Er: no products of lower energy found
HfS2 + TiS2: no products of lower energy found
3 TiCl4 + 4 Lu = 3 Ti + 4 LuCl3   -318 ± 9 kcal/mol
CdTe + CuTe: no products of lower energy found

## Crystal structures of CdNCl3 (±0.8 kcal/mol)

a) Cmc2_1, 130.3 Å³ per formula unit, energy above the lowest 11.1 kcal/mol; a = 10.212 Å, b = 7.514 Å, c = 6.790 Å
   Cd (0.500, 0.503, 0.998): 4 Cl at 2.53 Å, 1 N at 2.68 Å
   N (0.500, 0.783, 0.753): 1 Cl at 1.57 Å, 1 Cd at 2.68 Å
   Cl (0.834, 0.109, 0.249): 2 Cd at 2.53 Å
   Cl (0.500, 0.008, 0.252): 1 N at 1.57 Å

b) P2_1/c, 122.7 Å³ per formula unit, energy above the lowest 0.0 kcal/mol; a = 3.755 Å, b = 8.780 Å, c = 15.220 Å, β = 101.9 °
   Cd (0.307, 0.656, 0.565): 5 Cl at 2.51–2.68 Å, 1 N at 2.51 Å
   N (0.452, 0.690, 0.733): 1 Cl at 1.58 Å, 1 Cd at 2.51 Å
   Cl (0.657, 0.602, 0.820): 1 N at 1.58 Å
   Cl (0.832, 0.450, 0.600): 3 Cd at 2.63–2.68 Å
   Cl (0.800, 0.846, 0.553): 2 Cd at 2.51 Å

c) P-1, 120.5 Å³ per formula unit, energy above the lowest 34.9 kcal/mol; a = 5.528 Å, b = 6.479 Å, c = 7.034 Å, α = 78.2 °, β = 89.5 °, γ = 78.0 °
   Cd (0.000, 0.000, 0.500): 6 Cl at 2.47–2.77 Å
   Cd (0.000, 0.000, 0.000): 6 Cl at 2.48–2.75 Å
   N (0.581, 0.679, 0.305): 2 Cl at 1.78 Å
   Cl (0.746, 0.295, 0.698): 1 N at 1.78 Å, 2 Cd at 2.72–2.74 Å
   Cl (0.368, 0.053, 0.740): 1 N at 1.78 Å, 2 Cd at 2.75–2.77 Å
   Cl (0.970, 0.732, 0.800): 2 Cd at 2.47 Å

## Median bond lengths in relaxed crystals

- Cd(II)–Cl: neighbours 6, average length, median 2.62 Å, average length, middle 80% 2.59–2.64 Å, crystals 15, example KCdCl3

## Crystal structures of Mg2CdCl6O12 (±7 meV/atom)

A) P1, 396.7 Å³ per formula unit, energy above the lowest 161 meV/atom
   Mg: 4 to 6 O at 1.97–2.57 Å, 0 to 2 Cl at 2.52–3.00 Å
   Cd: 3 O at 2.23–2.39 Å, 2 to 3 Cl at 2.35–2.96 Å
   Cl: 0 to 1 O at 1.56–1.70 Å, 0 to 1 Mg at 2.52–3.00 Å, 0 to 1 Cd at 2.35–2.96 Å
   O: 0 to 1 Cl at 1.56–1.70 Å, 0 to 2 Mg at 1.97–2.57 Å, 0 to 1 Cd at 2.23–2.39 Å, 0 to 2 O at 1.20–1.42 Å
B) P1, 400.7 Å³ per formula unit, energy above the lowest 0 meV/atom
   Mg: 3 O at 1.94–2.09 Å, 2 to 3 Cl at 2.37–3.02 Å
   Cd: 2 to 3 O at 2.29–2.45 Å, 3 Cl at 2.43–2.61 Å
   Cl: 0 to 2 O at 1.55–1.59 Å, 0 to 2 Mg at 2.37–3.02 Å, 0 to 1 Cd at 2.43–2.61 Å
   O: 0 to 1 O at 1.21 Å, 0 to 1 Cl at 1.55–1.59 Å, 0 to 1 Mg at 1.94–2.09 Å, 0 to 1 Cd at 2.29–2.45 Å

## Crystal structures of Na3Cd4H10P6Cl3O24 (±8 kcal/mol)

a) P1, 695.8 Å³ per formula unit, energy above the lowest 476.1 kcal/mol; a = 9.119 Å, b = 9.520 Å, c = 9.528 Å, α = 96.4 °, β = 115.2 °, γ = 105.7 °
   Na: 3 to 6 O at 2.21–2.98 Å, 0 to 2 Cl at 2.69–3.40 Å
   Cd: 3 to 4 O at 2.03–2.39 Å, 1 to 2 Cl at 2.55–2.87 Å
   P: 2 to 5 O at 1.47–1.75 Å, 0 to 1 H at 1.39 Å, 0 to 1 P at 2.20 Å
   H: 0 to 1 O at 0.97–1.08 Å, 0 to 1 P at 1.39 Å
   Cl: 0 to 1 O at 1.67 Å, 1 to 3 Cd at 2.55–2.87 Å, 0 to 2 Na at 2.69–3.40 Å
   O: 0 to 1 O at 1.49–1.54 Å, 0 to 2 Cd at 2.03–2.39 Å, 0 to 2 Na at 2.21–2.98 Å, 0 to 2 P at 1.47–1.75 Å, 0 to 1 Cl at 1.67 Å, 0 to 2 H at 0.97–1.08 Å
b) Cm, 602.5 Å³ per formula unit, energy above the lowest 0.0 kcal/mol; a = 7.867 Å, b = 14.494 Å, c = 11.232 Å, β = 109.8 °
   Na: 4 to 6 O at 2.30–2.92 Å, 1 to 2 Cl at 2.76–2.82 Å
   Cd: 4 O at 2.22–2.27 Å, 2 Cl at 2.58–2.81 Å
   P: 4 O at 1.50–1.59 Å
   H: 1 O at 0.99–1.00 Å
   Cl: 2 to 4 Cd at 2.58–2.81 Å, 1 to 2 Na at 2.76–2.82 Å
   O: 0 to 1 H at 0.99–1.00 Å, 1 P at 1.50–1.59 Å, 0 to 2 Na at 2.30–2.92 Å, 0 to 2 Cd at 2.22–2.27 Å

## Crystal structures of Ca2Cd3Cl10O18 (±20 kJ/mol)

A) P-1, 705.0 Å³ per formula unit, relative energy 0.0 kJ/mol
   Ca: 6 O at 2.23–3.01 Å, 5 Cl at 2.89–3.48 Å
   Cd: 4 to 5 Cl at 2.44–2.82 Å, 0 to 1 O at 2.22 Å
   Cl: 0 to 1 O at 1.66 Å, 1 to 2 Cd at 2.44–2.82 Å, 0 to 2 Ca at 2.89–3.48 Å
   O: 0 to 1 O at 1.20 Å, 0 to 2 Ca at 2.23–3.01 Å, 0 to 1 Cl at 1.66 Å, 0 to 1 Cd at 2.22 Å

B) P-1, 662.7 Å³ per formula unit, relative energy 86.4 kJ/mol
   Ca: 6 O at 2.17–2.93 Å, 3 Cl at 3.32–3.51 Å
   Cd: 6 Cl at 2.46–3.02 Å
   Cl: 0 to 1 O at 1.63–1.65 Å, 1 to 3 Cd at 2.46–3.02 Å, 0 to 2 Ca at 3.32–3.51 Å
   O: 0 to 1 O at 1.20 Å, 0 to 2 Ca at 2.17–2.93 Å, 0 to 1 Cl at 1.63–1.65 Å

## Relaxed crystal structures (±0.05 eV per atom)

### CdH8C2N4S2Cl2
Space group Pmn2_1 (No. 31), 38 atoms in the conventional cell
Cell: a = 13.132 Å, b = 5.768 Å, c = 6.265 Å
Cd ×2 at 0.5000 0.2661 0.5117; neighbours 2 S at 2.51 Å, 2 Cl at 2.51–2.56 Å
H ×4 at 0.0874 0.4004 0.5575; neighbours 1 N at 1.01 Å
H ×4 at 0.1203 0.1077 0.5710; neighbours 1 N at 1.01 Å
H ×4 at 0.2073 0.6785 0.5408; neighbours 1 N at 1.01 Å
H ×4 at 0.3349 0.6140 0.5811; neighbours 1 N at 1.01 Å
C ×4 at 0.2386 0.3361 0.5795; neighbours 2 N at 1.32 Å, 1 S at 1.72 Å
S ×4 at 0.3274 0.1196 0.6166; neighbours 1 C at 1.72 Å, 1 Cd at 2.51 Å
N ×4 at 0.1415 0.2758 0.5673; neighbours 2 H at 1.01 Å, 1 C at 1.32 Å
N ×4 at 0.2620 0.5587 0.5680; neighbours 2 H at 1.01 Å, 1 C at 1.32 Å
Cl ×2 at 0.5000 0.2387 0.1040; neighbours 1 Cd at 2.56 Å
Cl ×2 at 0.5000 0.6953 0.5807; neighbours 1 Cd at 2.51 Å
Volume 237.3 Å³ per formula unit, formation energy -7.59 eV per formula unit

### CdH12C2N8S2Cl2
Space group P2_1/c (No. 14), 54 atoms in the conventional cell
Cell: a = 8.570 Å, b = 5.795 Å, c = 13.532 Å, β = 118.94 °
Cd ×2 at 0.5000 0.0000 0.0000; neighbours 2 N at 2.34 Å, 2 S at 2.61 Å, 2 Cl at 2.71 Å
H ×4 at 0.4131 0.4103 0.0750; neighbours 1 N at 1.02 Å
H ×4 at 0.3728 0.2082 0.1441; neighbours 1 N at 1.02 Å
H ×4 at 0.1084 0.4064 0.9958; neighbours 1 N at 1.02 Å
H ×4 at 0.8386 0.0175 0.7912; neighbours 1 N at 1.02 Å
H ×4 at 0.7127 0.3113 0.8520; neighbours 1 N at 1.02 Å
H ×4 at 0.8094 0.4353 0.7858; neighbours 1 N at 1.02 Å
C ×4 at 0.0842 0.0996 0.9176; neighbours 2 N at 1.33 Å, 1 S at 1.71 Å
S ×4 at 0.1733 0.8459 0.9030; neighbours 1 C at 1.71 Å, 1 Cd at 2.61 Å
N ×4 at 0.9090 0.1317 0.8544; neighbours 1 H at 1.02 Å, 1 C at 1.33 Å, 1 N at 1.41 Å
N ×4 at 0.8325 0.3451 0.8564; neighbours 2 H at 1.02 Å, 1 N at 1.41 Å
N ×4 at 0.3575 0.2505 0.0664; neighbours 2 H at 1.02 Å, 1 N at 1.40 Å, 1 Cd at 2.34 Å
N ×4 at 0.1755 0.2682 0.9890; neighbours 1 H at 1.02 Å, 1 C at 1.33 Å, 1 N at 1.40 Å
Cl ×4 at 0.5970 0.7037 0.1753; neighbours 1 Cd at 2.71 Å
Volume 294.1 Å³ per formula unit, formation energy -4.44 eV per formula unit

### Rb2CdC2NClO8
Space group Pbca (No. 61), 120 atoms in the conventional cell
Cell: a = 10.649 Å, b = 15.391 Å, c = 11.697 Å
Rb ×8 at 0.4340 0.1059 0.3523; neighbours 9 O at 2.90–3.34 Å, 2 Cl at 3.13–3.49 Å
Rb ×8 at 0.4169 0.1141 0.8233; neighbours 10 O at 2.92–3.76 Å, 2 Cl at 3.35–3.37 Å
Cd ×8 at 0.6214 0.2520 0.5669; neighbours 5 O at 2.21–2.53 Å, 1 Cl at 2.50 Å
C ×8 at 0.8401 0.2333 0.4008; neighbours 2 O at 1.25 Å, 1 C at 1.55 Å
C ×8 at 0.7187 0.2656 0.8270; neighbours 2 O at 1.25 Å, 1 C at 1.55 Å
N ×8 at 0.7723 0.9879 0.3703; neighbours 3 O at 1.25 Å
Cl ×8 at 0.6151 0.0914 0.6006; neighbours 1 Cd at 2.50 Å, 4 Rb at 3.13–3.49 Å
O ×8 at 0.4404 0.2768 0.6539; neighbours 1 C at 1.25 Å, 1 Cd at 2.21 Å, 2 Rb at 2.94–3.20 Å
O ×8 at 0.7362 0.2774 0.7229; neighbours 1 C at 1.25 Å, 1 Cd at 2.23 Å, 2 Rb at 2.90–3.21 Å
O ×8 at 0.6152 0.2480 0.3754; neighbours 1 C at 1.26 Å, 1 Cd at 2.24 Å, 2 Rb at 2.93–3.06 Å
O ×8 at 0.8308 0.2437 0.5063; neighbours 1 C at 1.25 Å, 1 Cd at 2.34 Å, 2 Rb at 2.97–3.05 Å
O ×8 at 0.6357 0.4161 0.5643; neighbours 1 Cd at 2.53 Å, 3 Rb at 3.34–3.69 Å
O ×8 at 0.7250 0.9209 0.4148; neighbours 1 N at 1.26 Å, 2 Rb at 3.21–3.23 Å
O ×8 at 0.8847 0.0069 0.3897; neighbours 1 N at 1.25 Å, 3 Rb at 2.92–3.76 Å
O ×8 at 0.7073 0.0341 0.3058; neighbours 1 N at 1.25 Å, 3 Rb at 3.04–3.24 Å
Volume 239.6 Å³ per formula unit, formation energy -16.62 eV per formula unit

## Relaxed crystal structures (±1.2 kcal/mol per atom)

CdH14C5N3Cl3
Space group C2/c (No. 15), 208 atoms in the conventional cell
Cell: a = 15.068 Å, b = 14.030 Å, c = 11.634 Å, β = 117.37 °
Cd ×8 at 0.1089 0.2221 0.9186; neighbours 5 Cl at 2.48–2.64 Å
H ×8 at 0.1012 0.5119 0.9692; neighbours 1 C at 1.09 Å
H ×8 at 0.0815 0.5568 0.0976; neighbours 1 C at 1.09 Å
H ×8 at 0.0268 0.6167 0.9476; neighbours 1 C at 1.09 Å
H ×8 at 0.7547 0.2523 0.1778; neighbours 1 C at 1.08 Å
H ×8 at 0.1255 0.7410 0.1321; neighbours 1 C at 1.09 Å
H ×8 at 0.2134 0.6662 0.2538; neighbours 1 C at 1.09 Å
H ×8 at 0.1004 0.6476 0.8149; neighbours 1 C at 1.09 Å
H ×8 at 0.1579 0.6079 0.7212; neighbours 1 C at 1.09 Å
H ×8 at 0.0989 0.5240 0.7786; neighbours 1 C at 1.09 Å
H ×8 at 0.3747 0.5053 0.9896; neighbours 1 C at 1.09 Å
H ×8 at 0.2842 0.4718 0.8334; neighbours 1 C at 1.09 Å
H ×8 at 0.3498 0.5802 0.8543; neighbours 1 C at 1.09 Å
H ×8 at 0.9041 0.1431 0.0864; neighbours 1 N at 1.01 Å
H ×8 at 0.8705 0.1481 0.2099; neighbours 1 N at 1.01 Å
C ×8 at 0.0922 0.5765 0.0143; neighbours 3 H at 1.09 Å, 1 N at 1.46 Å
C ×8 at 0.1953 0.7024 0.1625; neighbours 3 H at 1.08 Å, 1 N at 1.46 Å
C ×8 at 0.1426 0.5896 0.8015; neighbours 3 H at 1.09 Å, 1 N at 1.46 Å
C ×8 at 0.3169 0.5321 0.8980; neighbours 3 H at 1.09 Å, 1 N at 1.46 Å
C ×8 at 0.2563 0.6166 0.0308; neighbours 3 N at 1.33 Å
N ×8 at 0.1821 0.6348 0.0609; neighbours 3 C at 1.34–1.46 Å
N ×8 at 0.3498 0.6397 0.1145; neighbours 2 H at 1.01 Å, 1 C at 1.33 Å
N ×8 at 0.2379 0.5783 0.9169; neighbours 3 C at 1.34–1.46 Å
Cl ×8 at 0.0471 0.1930 0.0797; neighbours 1 Cd at 2.48 Å
Cl ×4 at 0.0000 0.3467 0.7500; neighbours 2 Cd at 2.58 Å
Cl ×4 at 0.0000 0.0970 0.7500; neighbours 2 Cd at 2.58 Å
Cl ×8 at 0.7672 0.6400 0.9484; neighbours 2 Cd at 2.53–2.64 Å
Volume 273.0 Å³ per formula unit, formation energy -212 kcal/mol

---

CaBiClO2
Space group P2_1/m (No. 11), 10 atoms in the conventional cell
Cell: a = 6.369 Å, b = 4.096 Å, c = 7.697 Å, β = 105.15 °
Ca ×2 at 0.6762 0.2500 0.9228; neighbours 4 O at 2.30–2.51 Å, 3 Cl at 2.77–3.02 Å
Bi ×2 at 0.6781 0.2500 0.4093; neighbours 4 O at 2.06–2.25 Å
Cl ×2 at 0.0620 0.2500 0.8210; neighbours 3 Ca at 2.77–3.02 Å
O ×2 at 0.5295 0.7500 0.4041; neighbours 3 Bi at 2.19–2.25 Å, 1 Ca at 2.51 Å
O ×2 at 0.5095 0.7500 0.8525; neighbours 1 Bi at 2.06 Å, 3 Ca at 2.30–2.34 Å
Volume 96.9 Å³ per formula unit, formation energy -254 kcal/mol

---

SrSi2O5
Space group Cmce (No. 64), 64 atoms in the conventional cell
Cell: a = 5.216 Å, b = 9.240 Å, c = 13.358 Å
Sr ×8 at 0.5000 0.3399 0.4169; neighbours 12 O at 2.62–2.95 Å
Si ×8 at 0.0000 0.0069 0.1378; neighbours 4 O at 1.60–1.66 Å
Si ×8 at 0.0000 0.3248 0.8176; neighbours 6 O at 1.70–1.91 Å
O ×8 at 0.5000 0.1639 0.6014; neighbours 2 Si at 1.65–1.84 Å, 3 Sr at 2.62–2.95 Å
O ×16 at 0.7549 0.4084 0.9070; neighbours 2 Si at 1.66–1.91 Å, 3 Sr at 2.65–2.75 Å
O ×8 at 0.0000 0.0128 0.2572; neighbours 2 Si at 1.60–1.70 Å, 1 Sr at 2.66 Å
O ×8 at 0.7500 0.2476 0.2500; neighbours 2 Si at 1.72 Å, 2 Sr at 2.72 Å
Volume 80.5 Å³ per formula unit, formation energy -594 kcal/mol